# Isostructural CsT2As2, T = Co, Rh and Ir, I4/mmm (No. 139) (calculated, from a machine-learned potential, ±0.05 eV/atom)

| compound | a (Å) | c (Å) | volume per formula unit (Å³) | formation energy (eV/atom) |
| --- | --- | --- | --- | --- |
| CsCo2As2 | 3.818 | 14.706 | 107.2 | -0.449 |
| CsRh2As2 | 3.984 | 14.499 | 115.1 | -0.644 |
| CsIr2As2 | 3.999 | 14.454 | 115.5 | -0.462 |

# Isostructural GCoN, G = K, Rb and Cs, Pnma (No. 62) (±5 kJ/mol per atom)

compound,a (Å),b (Å),c (Å),volume per formula unit (Å³),G–N distance (Å),formation energy (kJ/mol)
KCoN,9.679,3.492,6.499,54.9,2.81,4
RbCoN,10.032,3.504,6.768,59.5,2.95,10
CsCoN,10.454,3.529,7.023,64.8,3.08,5

# Isostructural CsCrZ3, Z = Cl, Br and I, C2/c (No. 15) (±0.03 eV per atom)

| compound | a (Å) | b (Å) | c (Å) | β (°) | volume per formula unit (Å³) | formation energy from the elements (eV per formula unit) |
| --- | --- | --- | --- | --- | --- | --- |
| CsCrCl3 | 7.216 | 12.255 | 6.181 | 91.8 | 136.6 | -9.19 |
| CsCrBr3 | 7.558 | 12.830 | 6.459 | 91.7 | 156.5 | -7.42 |
| CsCrI3 | 8.098 | 13.749 | 6.908 | 90.1 | 192.3 | -5.46 |

# Isostructural CsJP2O7, J = Tb, Er, Tm and Lu, P2_1/c (No. 14) (±0.7 kcal/mol per atom)

| compound | a (Å) | b (Å) | c (Å) | β (°) | volume per formula unit (Å³) | J–O distance (Å) | energy of formation (kcal/mol) |
| --- | --- | --- | --- | --- | --- | --- | --- |
| CsTbP2O7 | 7.857 | 11.008 | 8.775 | 104.2 | 184.0 | 2.22 | -765 |
| CsErP2O7 | 7.847 | 10.849 | 8.729 | 104.4 | 179.9 | 2.19 | -772 |
| CsTmP2O7 | 7.840 | 10.805 | 8.707 | 104.4 | 178.6 | 2.18 | -772 |
| CsLuP2O7 | 7.829 | 10.711 | 8.680 | 104.5 | 176.2 | 2.16 | -771 |

# Isostructural CsCu2Z3, Z = Cl, Br and I, Cmcm (No. 63) (±3 kJ/mol per atom)

| compound | a (Å) | b (Å) | c (Å) | volume per formula unit (Å³) | formation energy (kJ/mol) |
| --- | --- | --- | --- | --- | --- |
| CsCu2Cl3 | 9.464 | 11.667 | 5.468 | 150.9 | -737 |
| CsCu2Br3 | 9.923 | 12.119 | 5.668 | 170.4 | -614 |
| CsCu2I3 | 10.302 | 12.970 | 6.076 | 203.0 | -488 |

# Isostructural MCuNpS3, M = K, Rb and Cs, Cmcm (No. 63) (±0.04 eV/atom)

- KCuNpS3: a 3.955 Å, b 13.726 Å, c 10.204 Å, volume per formula unit 138.5 Å³, M–S distance 3.17 Å, formation energy from the elements -1.494 eV/atom
- RbCuNpS3: a 3.969 Å, b 14.312 Å, c 10.218 Å, volume per formula unit 145.1 Å³, M–S distance 3.29 Å, formation energy from the elements -1.505 eV/atom
- CsCuNpS3: a 3.980 Å, b 15.090 Å, c 10.239 Å, volume per formula unit 153.7 Å³, M–S distance 3.45 Å, formation energy from the elements -1.528 eV/atom